## Crystal structures (calculated, machine-learned potential, ±0.03 eV/atom)

Rb2AgNdF6
Space group Fm-3m (No. 225), 40 atoms in the conventional cell
Cell: a = 9.247 Å
Rb ×8 at 0.7500 0.7500 0.2500
Nd ×4 at 0.0000 0.0000 0.0000
Ag ×4 at 0.0000 0.0000 0.5000
F ×24 at 0.2584 0.0000 0.5000
Volume 197.6 Å³ per formula unit, formation energy -3.074 eV/atom

ZnSnP2O7
Space group P-1 (No. 2), 22 atoms in the conventional cell
Cell: a = 6.569 Å, b = 6.647 Å, c = 6.810 Å, α = 82.32 °, β = 87.95 °, γ = 65.13 °
Zn ×2 at 0.3287 0.6049 0.3150
Sn ×2 at 0.8997 0.7459 0.8450
P ×2 at 0.3389 0.8289 0.8686
P ×2 at 0.7618 0.7519 0.3830
O ×2 at 0.2601 0.8509 0.0823
O ×2 at 0.1695 0.8238 0.7279
O ×2 at 0.5683 0.6401 0.8560
O ×2 at 0.3780 0.3853 0.5847
O ×2 at 0.7596 0.8693 0.5586
O ×2 at 0.6326 0.9434 0.2035
O ×2 at 0.0026 0.3811 0.6878
Volume 133.6 Å³ per formula unit, formation energy -2.219 eV/atom

Sr2SnO4
Space group I4/mmm (No. 139), 14 atoms in the conventional cell
Cell: a = 4.026 Å, c = 12.577 Å
Sr ×4 at 0.0000 0.0000 0.6462
Sn ×2 at 0.5000 0.5000 0.5000
O ×4 at 0.0000 0.0000 0.8369
O ×4 at 0.5000 0.0000 0.5000
Volume 101.9 Å³ per formula unit, formation energy -2.754 eV/atom

LiLa2IrO6
Space group P2_1/c (No. 14), 20 atoms in the conventional cell
Cell: a = 5.530 Å, b = 5.612 Å, c = 9.559 Å, β = 124.88 °
Li ×2 at 0.5000 0.0000 0.5000
La ×4 at 0.2614 0.0507 0.7521
Ir ×2 at 0.0000 0.5000 0.5000
O ×4 at 0.7620 0.2816 0.9580
O ×4 at 0.1662 0.0150 0.2449
O ×4 at 0.3286 0.2999 0.5421
Volume 121.7 Å³ per formula unit, formation energy -2.574 eV/atom